Relaxed crystal structures (computed, ±0.07 eV/atom)

Ac2HgGe
Space group Fm-3m (No. 225), 16 atoms in the conventional cell
Cell: a = 7.828 Å
Ac ×8 at 0.7500 0.2500 0.2500; neighbours 4 Hg at 3.39 Å, 4 Ge at 3.39 Å, 6 Ac at 3.91 Å
Hg ×4 at 0.0000 0.5000 0.0000; neighbours 8 Ac at 3.39 Å
Ge ×4 at 0.0000 0.0000 0.0000; neighbours 8 Ac at 3.39 Å
Volume 119.9 Å³ per formula unit, formation energy -0.583 eV/atom

---

LiAc2Ge
Space group Fm-3m (No. 225), 16 atoms in the conventional cell
Cell: a = 7.770 Å
Li ×4 at 0.0000 0.0000 0.0000; neighbours 8 Ac at 3.36 Å
Ac ×8 at 0.7500 0.2500 0.2500; neighbours 4 Li at 3.36 Å, 4 Ge at 3.36 Å, 6 Ac at 3.89 Å
Ge ×4 at 0.5000 0.5000 0.5000; neighbours 8 Ac at 3.36 Å
Volume 117.3 Å³ per formula unit, formation energy -0.330 eV/atom